# Crystal structure (computed, ±0.03 eV per atom)

C20Cl18O
Space group P-1 (No. 2), 78 atoms in the conventional cell
Cell: a = 6.990 Å, b = 13.487 Å, c = 15.934 Å, α = 76.23 °, β = 82.40 °, γ = 83.79 °
C ×2 at 0.1168 0.2057 0.2934; neighbours 3 C at 1.40–1.48 Å
C ×2 at 0.1409 0.1281 0.4469; neighbours 2 C at 1.40 Å, 1 Cl at 1.71 Å
C ×2 at 0.2354 0.4018 0.1639; neighbours 2 C at 1.36–1.46 Å, 1 Cl at 1.72 Å
C ×2 at 0.4203 0.9278 0.1420; neighbours 2 C at 1.40 Å, 1 Cl at 1.71 Å
C ×2 at 0.2669 0.4889 0.1024; neighbours 2 C at 1.36–1.47 Å, 1 Cl at 1.70 Å
C ×2 at 0.2314 0.9367 0.1827; neighbours 2 C at 1.40 Å, 1 Cl at 1.71 Å
C ×2 at 0.2199 0.1463 0.3599; neighbours 2 C at 1.40 Å, 1 Cl at 1.72 Å
C ×2 at 0.8535 0.2348 0.4039; neighbours 2 C at 1.39 Å, 1 Cl at 1.71 Å
C ×2 at 0.7904 0.5977 0.0123; neighbours 2 C at 1.35–1.47 Å, 1 Cl at 1.70 Å
C ×2 at 0.2649 0.4943 0.0092; neighbours 1 O at 1.22 Å, 2 C at 1.47 Å
C ×2 at 0.1956 0.3079 0.1413; neighbours 3 C at 1.38–1.46 Å
C ×2 at 0.5249 0.0144 0.1130; neighbours 2 C at 1.40 Å, 1 Cl at 1.72 Å
C ×2 at 0.1528 0.0311 0.1982; neighbours 2 C at 1.40 Å, 1 Cl at 1.72 Å
C ×2 at 0.1725 0.3166 0.0498; neighbours 2 C at 1.35–1.46 Å, 1 Cl at 1.71 Å
C ×2 at 0.2584 0.1181 0.1735; neighbours 3 C at 1.40–1.48 Å
C ×2 at 0.2713 0.3780 0.6254; neighbours 4 Cl at 1.76 Å
C ×2 at 0.4450 0.1086 0.1287; neighbours 2 C at 1.40 Å, 1 Cl at 1.71 Å
C ×2 at 0.0434 0.8278 0.5311; neighbours 2 C at 1.40 Å, 1 Cl at 1.71 Å
C ×2 at 0.0678 0.7493 0.6829; neighbours 2 C at 1.39 Å, 1 Cl at 1.71 Å
C ×2 at 0.1887 0.2148 0.2004; neighbours 3 C at 1.38–1.48 Å
Cl ×2 at 0.6312 0.2918 0.4319; neighbours 1 C at 1.71 Å
Cl ×2 at 0.3044 0.2457 0.6295; neighbours 1 C at 1.76 Å
Cl ×2 at 0.0695 0.2213 0.0214; neighbours 1 C at 1.71 Å
Cl ×2 at 0.1816 0.4127 0.8813; neighbours 1 C at 1.70 Å
Cl ×2 at 0.1418 0.8495 0.4250; neighbours 1 C at 1.71 Å
Cl ×2 at 0.0983 0.8322 0.2113; neighbours 1 C at 1.71 Å
Cl ×2 at 0.3200 0.5985 0.1267; neighbours 1 C at 1.70 Å
Cl ×2 at 0.4547 0.1001 0.3355; neighbours 1 C at 1.72 Å
Cl ×2 at 0.2653 0.4464 0.5164; neighbours 1 C at 1.77 Å
Cl ×2 at 0.7975 0.3254 0.2395; neighbours 1 C at 1.71 Å
Cl ×2 at 0.0494 0.4062 0.6856; neighbours 1 C at 1.77 Å
Cl ×2 at 0.2691 0.0521 0.5258; neighbours 1 C at 1.71 Å
Cl ×2 at 0.9172 0.0413 0.2444; neighbours 1 C at 1.72 Å
Cl ×2 at 0.5377 0.5849 0.3296; neighbours 1 C at 1.76 Å
Cl ×2 at 0.2767 0.3999 0.2682; neighbours 1 C at 1.72 Å
Cl ×2 at 0.7511 0.0040 0.0575; neighbours 1 C at 1.72 Å
Cl ×2 at 0.5842 0.2107 0.0953; neighbours 1 C at 1.71 Å
Cl ×2 at 0.5220 0.8121 0.1261; neighbours 1 C at 1.71 Å
O ×2 at 0.6972 0.4288 0.0464; neighbours 1 C at 1.22 Å
Volume 720.7 Å³ per formula unit, formation energy -3.30 eV per formula unit